Relaxed crystal structures (calculated, machine-learned potential, ±0.03 eV/atom)

Rh2WO6
Space group P4_2/mnm (No. 136), 18 atoms in the conventional cell
Cell: a = 4.597 Å, c = 9.056 Å
Rh ×4 at 0.0000 0.0000 0.3319; neighbours 6 O at 1.98–2.04 Å
W ×2 at 0.0000 0.0000 0.0000; neighbours 6 O at 1.90–1.96 Å
O ×4 at 0.3008 0.3008 0.0000; neighbours 1 W at 1.96 Å, 2 Rh at 2.00 Å
O ×8 at 0.3045 0.3045 0.3436; neighbours 1 W at 1.90 Å, 2 Rh at 1.98–2.04 Å
Volume 95.7 Å³ per formula unit, formation energy -1.462 eV/atom
Same arrangement of atoms: CoFe2O6, Ba2CaI6, Li2PtF6, Li2RuF6

YRhO3
Space group Pnma (No. 62), 20 atoms in the conventional cell
Cell: a = 5.716 Å, b = 7.542 Å, c = 5.207 Å
Y ×4 at 0.4166 0.2500 0.5287; neighbours 8 O at 2.21–2.65 Å
Rh ×4 at 0.0000 0.0000 0.5000; neighbours 6 O at 2.03–2.05 Å
O ×8 at 0.1907 0.0609 0.8222; neighbours 2 Rh at 2.05 Å, 3 Y at 2.26–2.65 Å
O ×4 at 0.5508 0.2500 0.1310; neighbours 2 Rh at 2.03 Å, 2 Y at 2.21–2.25 Å
Volume 56.1 Å³ per formula unit, formation energy -2.485 eV/atom

Relaxed crystal structures (±0.7 kcal/mol per atom)

### RuO2
Space group Pa-3 (No. 205), 12 atoms in the conventional cell
Cell: a = 4.823 Å
Ru ×4 at 0.5000 0.0000 0.0000; neighbours 6 O at 1.97 Å
O ×8 at 0.8519 0.6481 0.3519; neighbours 3 Ru at 1.97 Å
Volume 28.0 Å³ per formula unit, formation energy -70 kcal/mol

### Sm2RuO5
Space group Pnma (No. 62), 32 atoms in the conventional cell
Cell: a = 10.331 Å, b = 3.925 Å, c = 11.158 Å
Sm ×4 at 0.6017 0.2500 0.7349; neighbours 7 O at 2.24–2.46 Å
Sm ×4 at 0.6325 0.2500 0.0725; neighbours 8 O at 2.34–2.60 Å
Ru ×4 at 0.6831 0.2500 0.3865; neighbours 5 O at 1.89–2.01 Å
O ×4 at 0.9915 0.2500 0.5918; neighbours 4 Sm at 2.24–2.35 Å
O ×4 at 0.7220 0.2500 0.5521; neighbours 1 Ru at 1.89 Å, 3 Sm at 2.39–2.48 Å
O ×4 at 0.7779 0.2500 0.2360; neighbours 1 Ru at 1.94 Å, 3 Sm at 2.32–2.36 Å
O ×4 at 0.5337 0.2500 0.2868; neighbours 1 Ru at 1.90 Å, 3 Sm at 2.42–2.60 Å
O ×4 at 0.7730 0.2500 0.8886; neighbours 2 Ru at 2.01 Å, 2 Sm at 2.46–2.51 Å
Volume 113.1 Å³ per formula unit, formation energy -490 kcal/mol

### Sm2Ru2O7
Space group Fd-3m (No. 227), 88 atoms in the conventional cell, origin choice 2
Cell: a = 10.220 Å
Sm ×16 at 0.0000 0.0000 0.5000; neighbours 8 O at 2.21–2.48 Å
Ru ×16 at 0.0000 0.5000 0.5000; neighbours 6 O at 2.00 Å
O ×8 at 0.3750 0.8750 0.8750; neighbours 4 Sm at 2.21 Å
O ×48 at 0.1250 0.6250 0.4164; neighbours 2 Ru at 2.00 Å, 2 Sm at 2.48 Å
Volume 133.4 Å³ per formula unit, formation energy -594 kcal/mol

### Sm3RuO7
Space group Pna2_1 (No. 33), 88 atoms in the conventional cell
Cell: a = 14.597 Å, b = 7.369 Å, c = 10.667 Å
Sm ×4 at 0.9692 0.2479 0.9508; neighbours 7 O at 2.22–2.48 Å
Sm ×4 at 0.2196 0.2558 0.9100; neighbours 7 O at 2.23–2.47 Å
Sm ×4 at 0.8896 0.0025 0.6724; neighbours 7 O at 2.28–2.55 Å
Sm ×4 at 0.4740 0.2334 0.3973; neighbours 8 O at 2.26–2.79 Å
Sm ×4 at 0.3611 0.9978 0.6889; neighbours 7 O at 2.32–2.51 Å
Sm ×4 at 0.7237 0.2411 0.4637; neighbours 8 O at 2.26–2.79 Å
Ru ×4 at 0.6264 0.9976 0.6792; neighbours 6 O at 1.91–1.99 Å
Ru ×4 at 0.6249 0.4981 0.6814; neighbours 6 O at 1.95–1.99 Å
O ×4 at 0.0314 0.0345 0.8094; neighbours 1 Ru at 1.95 Å, 3 Sm at 2.36–2.55 Å
O ×4 at 0.7798 0.0356 0.0561; neighbours 1 Ru at 1.95 Å, 3 Sm at 2.36–2.51 Å
O ×4 at 0.6696 0.2482 0.6887; neighbours 2 Ru at 1.95 Å, 2 Sm at 2.47–2.53 Å
O ×4 at 0.6875 0.9475 0.8339; neighbours 1 Ru at 1.91 Å, 3 Sm at 2.38–2.79 Å
O ×4 at 0.1177 0.2349 0.3097; neighbours 4 Sm at 2.26–2.35 Å
O ×4 at 0.9347 0.5447 0.0199; neighbours 1 Ru at 1.95 Å, 3 Sm at 2.33–2.79 Å
O ×4 at 0.0323 0.0444 0.5530; neighbours 1 Ru at 1.95 Å, 3 Sm at 2.41–2.48 Å
O ×4 at 0.2802 0.4628 0.3121; neighbours 1 Ru at 1.99 Å, 3 Sm at 2.36–2.46 Å
O ×4 at 0.9189 0.2485 0.1715; neighbours 2 Ru at 1.95 Å, 2 Sm at 2.47–2.54 Å
O ×4 at 0.1454 0.7661 0.3129; neighbours 4 Sm at 2.23–2.38 Å
O ×4 at 0.1321 0.7418 0.0514; neighbours 4 Sm at 2.26–2.32 Å
O ×4 at 0.9862 0.5430 0.2797; neighbours 1 Ru at 1.99 Å, 3 Sm at 2.40–2.48 Å
O ×4 at 0.8963 0.7314 0.5473; neighbours 4 Sm at 2.22–2.40 Å
O ×4 at 0.2618 0.0430 0.0769; neighbours 1 Ru at 1.99 Å, 3 Sm at 2.43–2.46 Å
Volume 143.4 Å³ per formula unit, formation energy -753 kcal/mol